## Mg14CeNi polymorphs (calculated, ±10 kJ/mol)

A) P-6m2, 362.0 Å³ per formula unit, energy above the lowest 43.4 kJ/mol
   Ce: 12 Mg at 3.21–3.28 Å
   Mg: 10 to 12 Mg at 3.02–3.38 Å, 0 to 2 Ni at 2.94–3.21 Å, 0 to 2 Ce at 3.21–3.28 Å
   Ni: 12 Mg at 2.94–3.21 Å

B) Amm2, 364.7 Å³ per formula unit, energy above the lowest 0.0 kJ/mol
   Ce: 2 Ni at 3.10 Å, 14 Mg at 3.18–3.91 Å
   Mg: 7 to 12 Mg at 2.89–3.41 Å, 0 to 1 Ni at 2.73–3.07 Å, 0 to 2 Ce at 3.18–3.91 Å
   Ni: 8 Mg at 2.73–3.07 Å, 2 Ce at 3.10 Å

## Mg14CeY polymorphs (±7 meV/atom)

A) P-6m2, 393.9 Å³ per formula unit, relative energy 46 meV/atom
   Ce: 12 Mg at 3.25–3.32 Å
   Y: 12 Mg at 3.22–3.32 Å
   Mg: 10 to 12 Mg at 3.17–3.46 Å, 0 to 2 Y at 3.22–3.32 Å, 0 to 2 Ce at 3.25–3.32 Å

B) Pmm2, 384.2 Å³ per formula unit, relative energy 0 meV/atom
   Ce: 14 Mg at 3.25–3.91 Å
   Y: 14 Mg at 3.22–3.92 Å
   Mg: 8 to 9 Mg at 3.06–3.29 Å, 0 to 2 Y at 3.22–3.92 Å, 0 to 2 Ce at 3.25–3.91 Å

## Mg14CoAl polymorphs (±10 kJ/mol)

a) Amm2, 334.9 Å³ per formula unit, relative energy 0.0 kJ/mol; a = 10.005 Å, b = 6.226 Å, c = 10.754 Å
   Mg: 8 to 12 Mg at 2.99–3.26 Å, 0 to 2 Co at 2.89–3.24 Å, 0 to 2 Al at 2.93–3.21 Å
   Al: 10 Mg at 2.93–3.21 Å, 2 Co at 3.11 Å
   Co: 10 Mg at 2.89–3.24 Å, 2 Al at 3.11 Å

b) P-6m2, 333.6 Å³ per formula unit, relative energy 3.2 kJ/mol; a = 6.221 Å, c = 9.954 Å
   Mg: 10 to 12 Mg at 3.00–3.22 Å, 0 to 2 Al at 3.10 Å, 0 to 2 Co at 2.96–3.11 Å
   Al: 12 Mg at 3.10 Å
   Co: 12 Mg at 2.96–3.11 Å

## Mg14CoB polymorphs

a) Amm2, 330.0 Å³ per formula unit, relative energy 0.0 kJ/mol; a = 9.541 Å, b = 6.473 Å, c = 10.686 Å
   Mg: 10 to 12 Mg at 2.87–3.52 Å, 0 to 1 B at 2.43–2.59 Å, 0 to 1 Co at 2.61–2.86 Å
   Co: 8 Mg at 2.61–2.86 Å
   B: 6 Mg at 2.43–2.59 Å

b) P-6m2, 318.7 Å³ per formula unit, relative energy 59.3 kJ/mol; a = 6.171 Å, c = 9.663 Å
   Mg: 10 to 12 Mg at 2.92–3.25 Å, 0 to 2 Co at 2.97–3.09 Å
   Co: 12 Mg at 2.97–3.09 Å

## Mg14CoBO16 polymorphs (±5 kcal/mol)

A) Cm, 297.8 Å³ per formula unit, energy above the lowest 9.8 kcal/mol; a = 11.969 Å, b = 11.922 Å, c = 4.174 Å, β = 90.6 °
   Mg: 6 O at 1.96–2.55 Å
   Co: 6 O at 2.09–2.28 Å
   B: 3 O at 1.38–1.40 Å
   O: 4 to 6 Mg at 1.96–2.55 Å, 0 to 2 Co at 2.09–2.28 Å, 0 to 1 B at 1.38–1.40 Å
B) Pmm2, 294.5 Å³ per formula unit, energy above the lowest 0.0 kcal/mol; a = 8.257 Å, b = 8.485 Å, c = 4.204 Å
   Mg: 6 O at 1.96–2.35 Å
   Co: 4 O at 2.09–2.10 Å
   B: 3 O at 1.40–1.43 Å
   O: 0 to 2 Co at 2.09–2.10 Å, 4 to 6 Mg at 1.96–2.35 Å, 0 to 1 B at 1.40–1.43 Å

## Mg14CoBi polymorphs (±10 kJ/mol)

A) P-6m2, 347.4 Å³ per formula unit, energy above the lowest 0.0 kJ/mol; a = 6.301 Å, c = 10.106 Å
   Mg: 10 to 12 Mg at 3.00–3.26 Å, 0 to 2 Co at 2.95–3.15 Å, 0 to 2 Bi at 3.15–3.23 Å
   Co: 12 Mg at 2.95–3.15 Å
   Bi: 12 Mg at 3.15–3.23 Å
B) Amm2, 349.7 Å³ per formula unit, energy above the lowest 14.6 kJ/mol; a = 10.140 Å, b = 6.345 Å, c = 10.869 Å
   Mg: 8 to 12 Mg at 3.03–3.32 Å, 0 to 2 Bi at 3.08–3.21 Å, 0 to 2 Co at 2.98–3.20 Å
   Co: 10 Mg at 2.98–3.20 Å, 2 Bi at 3.17 Å
   Bi: 10 Mg at 3.08–3.21 Å, 2 Co at 3.17 Å